# Crystal structures (calculated, ±0.05 eV per atom)

### KCeSnNbO6
Space group P4_2/mmc (No. 131), 20 atoms in the conventional cell
Cell: a = 5.922 Å, c = 8.340 Å
K ×2 at 0.5000 0.5000 0.2500; neighbours 12 O at 2.96–3.01 Å
Ce ×2 at 0.5000 0.0000 0.0000; neighbours 6 O at 2.20 Å
Nb ×2 at 0.5000 0.0000 0.5000; neighbours 6 O at 1.97 Å
Sn ×2 at 0.0000 0.0000 0.7500; neighbours 8 O at 2.90 Å
O ×4 at 0.5000 0.0000 0.7362; neighbours 1 Nb at 1.97 Å, 1 Ce at 2.20 Å, 2 K at 2.96 Å
O ×8 at 0.7454 0.2274 0.5000; neighbours 1 Nb at 1.98 Å, 1 Ce at 2.21 Å, 2 Sn at 2.90 Å, 2 K at 3.01 Å
Volume 146.3 Å³ per formula unit, formation energy -25.78 eV per formula unit

### Li2NiCrO4
Space group Imma (No. 74), 32 atoms in the conventional cell
Cell: a = 5.676 Å, b = 5.729 Å, c = 8.286 Å
Li ×4 at 0.7500 0.7500 0.7500; neighbours 6 O at 2.05–2.11 Å
Li ×4 at 0.0000 0.0000 0.5000; neighbours 6 O at 2.07–2.18 Å
Cr ×4 at 0.0000 0.0000 0.0000; neighbours 6 O at 1.96 Å
Ni ×4 at 0.7500 0.2500 0.7500; neighbours 6 O at 1.93–2.09 Å
O ×8 at 0.0000 0.4770 0.7628; neighbours 2 Ni at 1.93 Å, 1 Cr at 1.97 Å, 3 Li at 2.11–2.18 Å
O ×8 at 0.7368 0.7500 0.5024; neighbours 2 Cr at 1.96 Å, 3 Li at 2.05–2.07 Å, 1 Ni at 2.09 Å
Volume 67.4 Å³ per formula unit, formation energy -15.86 eV per formula unit

### Bi2H38Si4C14AsCl2
Space group P-1 (No. 2), 122 atoms in the conventional cell
Cell: a = 9.369 Å, b = 12.183 Å, c = 13.382 Å, α = 96.70 °, β = 101.99 °, γ = 93.91 °
Si: neighbours 4 C at 1.87–1.89 Å
Bi: neighbours 1 C at 2.27 Å, 2 Cl at 2.68–2.91 Å, 1 As at 2.73 Å
As: neighbours 1 As at 2.45 Å, 2 Bi at 2.73 Å
H: neighbours 1 C at 1.09 Å
C: neighbours 1 to 3 H at 1.09 Å, 1 to 2 Si at 1.87–1.89 Å, 0 to 1 Bi at 2.27 Å
Cl: neighbours 2 Bi at 2.68–2.91 Å
Volume 738.6 Å³ per formula unit, formation energy -13.58 eV per formula unit

### Lu4NiGa12
Space group Im-3m (No. 229), 34 atoms in the conventional cell
Cell: a = 8.387 Å
Lu ×8 at 0.7500 0.7500 0.2500; neighbours 12 Ga at 2.97–2.98 Å, 2 Ni at 3.63 Å, 6 Lu at 4.19 Å
Ga ×12 at 0.5000 0.0000 0.7500; neighbours 8 Ga at 2.76–2.97 Å, 4 Lu at 2.97 Å
Ga ×12 at 0.5000 0.5000 0.2133; neighbours 1 Ni at 2.40 Å, 4 Ga at 2.76 Å, 4 Lu at 2.98 Å
Ni ×2 at 0.5000 0.5000 0.5000; neighbours 6 Ga at 2.40 Å, 8 Lu at 3.63 Å
Volume 294.9 Å³ per formula unit, formation energy -9.90 eV per formula unit
Same arrangement of atoms: U4CoGa12, Tm4PdGa12, Y4PtGa12, Tb4AgGa12

### BaH3C3O7
Space group P2_1/c (No. 14), 56 atoms in the conventional cell
Cell: a = 5.736 Å, b = 17.946 Å, c = 8.085 Å, β = 126.46 °
Ba ×4 at 0.1489 0.4154 0.8811; neighbours 9 O at 2.69–3.08 Å
H ×4 at 0.8522 0.1035 0.6523; neighbours 1 O at 0.97 Å
H ×4 at 0.6561 0.2513 0.1526; neighbours 1 O at 1.01 Å
H ×4 at 0.2367 0.5673 0.7138; neighbours 1 O at 0.99 Å
C ×4 at 0.4848 0.9838 0.0826; neighbours 2 O at 1.25 Å, 1 C at 1.56 Å
C ×4 at 0.0831 0.2645 0.1528; neighbours 2 O at 1.24 Å, 1 C at 1.55 Å
C ×4 at 0.3405 0.2724 0.6688; neighbours 2 O at 1.21–1.31 Å, 1 C at 1.55 Å
O ×4 at 0.7377 0.0640 0.6546; neighbours 2 H at 0.97 Å, 2 Ba at 2.75–2.80 Å
O ×4 at 0.2600 0.5532 0.5171; neighbours 1 C at 1.25 Å, 1 Ba at 2.69 Å
O ×4 at 0.4798 0.2747 0.1317; neighbours 1 H at 1.01 Å, 1 C at 1.31 Å, 1 Ba at 3.08 Å
O ×4 at 0.0424 0.3320 0.1114; neighbours 1 C at 1.24 Å, 1 Ba at 2.73 Å
O ×4 at 0.9415 0.2782 0.6859; neighbours 1 C at 1.26 Å, 1 Ba at 2.78 Å
O ×4 at 0.6848 0.9971 0.2677; neighbours 1 C at 1.25 Å, 2 Ba at 2.74–2.81 Å
O ×4 at 0.4021 0.3376 0.7133; neighbours 1 C at 1.21 Å, 1 Ba at 2.87 Å
Volume 167.3 Å³ per formula unit, formation energy -22.38 eV per formula unit

### Y2Al
Space group Pnma (No. 62), 12 atoms in the conventional cell
Cell: a = 6.597 Å, b = 5.069 Å, c = 9.457 Å
Y ×4 at 0.1813 0.2500 0.9289; neighbours 5 Al at 3.06–3.48 Å, 10 Y at 3.41–4.72 Å
Y ×4 at 0.0307 0.2500 0.2944; neighbours 5 Al at 3.13–3.55 Å, 10 Y at 3.40–4.66 Å
Al ×4 at 0.7072 0.2500 0.8940; neighbours 10 Y at 3.06–3.55 Å
Volume 79.1 Å³ per formula unit, formation energy -1.07 eV per formula unit

### Mg14CdSiO16
Space group P1 (No. 1), 32 atoms in the conventional cell
Cell: a = 4.323 Å, b = 8.424 Å, c = 8.485 Å, α = 90.05 °, β = 90.01 °, γ = 90.05 °
Mg ×1 at 0.9949 0.0006 0.4967; neighbours 6 O at 1.97–2.17 Å
Mg ×1 at 0.9944 0.4989 0.5011; neighbours 6 O at 1.99–2.16 Å
Mg ×1 at 0.4959 0.2409 0.0001; neighbours 6 O at 2.11–2.21 Å
Mg ×1 at 0.4989 0.7575 0.0004; neighbours 6 O at 2.11–2.17 Å
Mg ×1 at 0.4943 0.2488 0.4998; neighbours 6 O at 2.10–2.16 Å
Mg ×1 at 0.4947 0.7511 0.4998; neighbours 6 O at 2.10–2.16 Å
Mg ×1 at 0.4966 0.0001 0.7502; neighbours 6 O at 2.09–2.21 Å
Mg ×1 at 0.4943 0.5000 0.7463; neighbours 6 O at 2.09–2.16 Å
Mg ×1 at 0.4984 1.0000 0.2497; neighbours 6 O at 2.07–2.20 Å
Mg ×1 at 0.4943 0.4998 0.2534; neighbours 6 O at 2.09–2.16 Å
Mg ×1 at 0.9950 0.2427 0.7486; neighbours 6 O at 2.06–2.18 Å
Mg ×1 at 0.9957 0.7566 0.7438; neighbours 6 O at 2.05–2.24 Å
Mg ×1 at 0.9949 0.2536 0.2525; neighbours 6 O at 2.08–2.17 Å
Mg ×1 at 0.9954 0.7453 0.2572; neighbours 6 O at 2.04–2.17 Å
Cd ×1 at 0.9937 0.5016 0.9981; neighbours 6 O at 2.16–2.27 Å
Si ×1 at 0.0206 0.9924 0.0207; neighbours 3 O at 1.65–1.95 Å
O ×1 at 0.9918 0.9992 0.7286; neighbours 5 Mg at 1.97–2.19 Å
O ×1 at 0.9944 0.5015 0.7354; neighbours 5 Mg at 1.99–2.18 Å, 1 Cd at 2.23 Å
O ×1 at 0.9899 0.9979 0.2496; neighbours 1 Si at 1.95 Å, 5 Mg at 2.10–2.20 Å
O ×1 at 0.9945 0.5005 0.2651; neighbours 5 Mg at 2.00–2.16 Å, 1 Cd at 2.27 Å
O ×1 at 0.4937 0.2488 0.7520; neighbours 6 Mg at 2.10–2.17 Å
O ×1 at 0.4945 0.7515 0.7521; neighbours 6 Mg at 2.09–2.17 Å
O ×1 at 0.4937 0.2490 0.2483; neighbours 6 Mg at 2.10–2.17 Å
O ×1 at 0.4944 0.7506 0.2490; neighbours 6 Mg at 2.10–2.17 Å
O ×1 at 0.6412 0.9995 0.0004; neighbours 1 Si at 1.65 Å, 4 Mg at 2.13–2.21 Å
O ×1 at 0.4934 0.5035 0.0003; neighbours 4 Mg at 2.14–2.21 Å, 2 Cd at 2.16 Å
O ×1 at 0.4929 0.9999 0.4940; neighbours 6 Mg at 2.07–2.17 Å
O ×1 at 0.4945 0.4999 0.5000; neighbours 6 Mg at 2.09–2.16 Å
O ×1 at 0.9935 0.2436 0.0047; neighbours 4 Mg at 2.10–2.17 Å, 1 Cd at 2.17 Å
O ×1 at 0.9970 0.7653 0.0073; neighbours 1 Si at 1.92 Å, 4 Mg at 2.13–2.24 Å, 1 Cd at 2.22 Å
O ×1 at 0.9942 0.2489 0.4970; neighbours 6 Mg at 2.08–2.16 Å
O ×1 at 0.9946 0.7507 0.4977; neighbours 6 Mg at 2.04–2.16 Å
Volume 309.0 Å³ per formula unit, formation energy -90.23 eV per formula unit

### Mn2CoSn
Space group F-43m (No. 216), 16 atoms in the conventional cell
Cell: a = 6.098 Å
Mn ×4 at 0.0000 0.0000 0.5000; neighbours 4 Sn at 2.64 Å, 4 Mn at 2.64 Å, 6 Co at 3.05 Å
Mn ×4 at 0.2500 0.7500 0.7500; neighbours 4 Mn at 2.64 Å, 4 Co at 2.64 Å, 6 Sn at 3.05 Å
Co ×4 at 0.0000 0.5000 0.5000; neighbours 4 Sn at 2.64 Å, 10 Mn at 2.64–3.05 Å
Sn ×4 at 0.2500 0.7500 0.2500; neighbours 10 Mn at 2.64–3.05 Å, 4 Co at 2.64 Å
Volume 56.7 Å³ per formula unit, formation energy -0.23 eV per formula unit
Same arrangement of atoms: VFe2Al, Li2MgAg, Li2AgIn, W2FePb